## Crystal structures (computed, from a machine-learned potential, ±5 kJ/mol per atom)

### LuMnSi
Space group Pnma (No. 62), 12 atoms in the conventional cell
Cell: a = 6.845 Å, b = 3.950 Å, c = 7.851 Å
Lu ×4; neighbours 5 Si at 2.86–2.90 Å, 6 Mn at 3.05–3.27 Å, 6 Lu at 3.44–3.95 Å
Mn ×4; neighbours 4 Si at 2.52–2.67 Å, 2 Mn at 2.83 Å, 6 Lu at 3.05–3.27 Å
Si ×4; neighbours 4 Mn at 2.52–2.67 Å, 5 Lu at 2.86–2.90 Å
Volume 53.1 Å³ per formula unit, formation energy -177 kJ/mol

### Na5LuMo4O16
Space group I4_1/a (No. 88), 104 atoms in the conventional cell
Cell: a = 11.279 Å, c = 11.273 Å
Na ×16; neighbours 6 O at 2.29–2.46 Å
Na ×4; neighbours 4 O at 2.40 Å
Lu ×4; neighbours 8 O at 2.32 Å
Mo ×16; neighbours 4 O at 1.74–1.80 Å
O ×16; neighbours 1 Mo at 1.80 Å, 1 Lu at 2.32 Å, 1 Na at 2.32 Å
O ×16; neighbours 1 Mo at 1.78 Å, 1 Lu at 2.32 Å, 1 Na at 2.38 Å
O ×16; neighbours 1 Mo at 1.76 Å, 3 Na at 2.37–2.46 Å
O ×16; neighbours 1 Mo at 1.74 Å, 2 Na at 2.29–2.42 Å
Volume 358.6 Å³ per formula unit, formation energy -5901 kJ/mol
Same arrangement of atoms: Na5GdMo4O16, Na5LaW4O16, Na5YW4O16, Na5ErMo4O16

### Lu2MoO6
Space group C2/c (No. 15), 72 atoms in the conventional cell
Cell: a = 16.127 Å, b = 10.825 Å, c = 5.246 Å, β = 108.59 °
Lu ×4; neighbours 8 O at 2.17–2.45 Å
Lu ×4; neighbours 8 O at 2.16–2.78 Å
Lu ×8; neighbours 8 O at 2.12–2.57 Å
Mo ×8; neighbours 5 O at 1.78–2.20 Å
O ×8; neighbours 3 Lu at 2.17–2.23 Å, 1 Mo at 2.20 Å
O ×8; neighbours 1 Mo at 1.80 Å, 3 Lu at 2.33–2.78 Å
O ×8; neighbours 1 Mo at 1.79 Å, 2 Lu at 2.39–2.47 Å
O ×8; neighbours 1 Mo at 1.82 Å, 2 Lu at 2.36–2.37 Å
O ×8; neighbours 1 Mo at 1.78 Å, 2 Lu at 2.34–2.45 Å
O ×8; neighbours 4 Lu at 2.12–2.32 Å
Volume 108.5 Å³ per formula unit, formation energy -2755 kJ/mol

## Crystal structures (±0.03 eV/atom)

Lu4Mo4O11
Space group P2/m (No. 10), 76 atoms in the conventional cell
Cell: a = 10.513 Å, b = 5.591 Å, c = 15.610 Å, β = 90.52 °
Lu ×2 at 0.8968 0.0000 0.7662; neighbours 7 O at 2.18–2.58 Å
Lu ×2 at 0.3903 0.0000 0.4191; neighbours 7 O at 2.16–2.65 Å
Lu ×2 at 0.4014 0.0000 0.7387; neighbours 7 O at 2.19–2.53 Å
Lu ×2 at 0.3157 0.5000 0.2771; neighbours 7 O at 2.21–2.34 Å
Lu ×2 at 0.0774 0.5000 0.0988; neighbours 7 O at 2.20–2.35 Å
Lu ×2 at 0.5806 0.5000 0.4006; neighbours 7 O at 2.21–2.36 Å
Lu ×2 at 0.8855 0.0000 0.0785; neighbours 7 O at 2.18–2.63 Å
Lu ×2 at 0.1826 0.5000 0.7750; neighbours 7 O at 2.22–2.37 Å
Mo ×2 at 0.4144 0.0000 0.9388; neighbours 4 O at 2.03–2.12 Å, 7 Mo at 2.61–2.80 Å
Mo ×2 at 0.4069 0.5000 0.9317; neighbours 4 O at 2.06–2.09 Å, 7 Mo at 2.72–2.88 Å
Mo ×4 at 0.6338 0.7288 0.9157; neighbours 5 O at 2.04–2.08 Å, 5 Mo at 2.56–2.79 Å
Mo ×2 at 0.9085 0.0000 0.5648; neighbours 4 O at 2.04–2.08 Å, 7 Mo at 2.71–2.80 Å
Mo ×4 at 0.8655 0.7714 0.4141; neighbours 5 O at 2.03–2.09 Å, 5 Mo at 2.56–2.83 Å
Mo ×2 at 0.0878 0.5000 0.4362; neighbours 4 O at 2.04–2.14 Å, 7 Mo at 2.73–2.83 Å
O ×4 at 0.5375 0.2489 0.6749; neighbours 4 Lu at 2.16–2.24 Å
O ×4 at 0.0382 0.7510 0.8264; neighbours 4 Lu at 2.18–2.24 Å
O ×2 at 0.5000 0.7503 0.5000; neighbours 4 Lu at 2.20–2.26 Å
O ×2 at 0.7463 0.5000 0.9870; neighbours 3 Mo at 2.06 Å, 1 Lu at 2.30 Å
O ×4 at 0.2258 0.7344 0.1741; neighbours 1 Mo at 2.04 Å, 3 Lu at 2.18–2.35 Å
O ×2 at 0.5477 0.0000 0.8458; neighbours 3 Mo at 2.03–2.07 Å, 1 Lu at 2.26 Å
O ×4 at 0.6908 0.7598 0.1393; neighbours 2 Mo at 2.09–2.12 Å, 3 Lu at 2.37–2.63 Å
O ×2 at 0.0000 0.7544 0.0000; neighbours 4 Lu at 2.20–2.25 Å
O ×2 at 0.2336 0.5000 0.5232; neighbours 3 Mo at 2.04–2.09 Å, 1 Lu at 2.28 Å
O ×2 at 0.0508 0.5000 0.6565; neighbours 3 Mo at 2.04–2.08 Å, 1 Lu at 2.30 Å
O ×2 at 0.0384 0.0000 0.6629; neighbours 3 Mo at 2.03 Å, 1 Lu at 2.20 Å
O ×2 at 0.2452 0.0000 0.5180; neighbours 3 Mo at 2.03–2.06 Å, 1 Lu at 2.18 Å
O ×2 at 0.2663 0.0000 0.0227; neighbours 3 Mo at 2.04–2.08 Å, 1 Lu at 2.24 Å
O ×2 at 0.4610 0.5000 0.1647; neighbours 3 Mo at 2.05 Å, 1 Lu at 2.34 Å
O ×4 at 0.1913 0.7542 0.3614; neighbours 2 Mo at 2.08–2.14 Å, 3 Lu at 2.34–2.65 Å
O ×4 at 0.2755 0.2592 0.6760; neighbours 1 Mo at 2.04 Å, 3 Lu at 2.19–2.36 Å
Volume 229.4 Å³ per formula unit, formation energy -2.955 eV/atom

Lu2Mo3O12
Space group Pbcn (No. 60), 68 atoms in the conventional cell
Cell: a = 13.659 Å, b = 9.863 Å, c = 9.956 Å
Lu ×8 at 0.1193 0.7511 0.4653; neighbours 6 O at 2.18–2.21 Å
Mo ×4 at 0.0000 0.0257 0.2500; neighbours 4 O at 1.76 Å
Mo ×8 at 0.1441 0.6040 0.1187; neighbours 4 O at 1.76 Å
O ×8 at 0.0298 0.6750 0.0782; neighbours 1 Mo at 1.76 Å, 1 Lu at 2.21 Å
O ×8 at 0.2348 0.6767 0.0156; neighbours 1 Mo at 1.76 Å, 1 Lu at 2.18 Å
O ×8 at 0.4411 0.6280 0.1298; neighbours 1 Mo at 1.76 Å, 1 Lu at 2.19 Å
O ×8 at 0.1702 0.6369 0.2887; neighbours 1 Mo at 1.76 Å, 1 Lu at 2.20 Å
O ×8 at 0.0875 0.9219 0.3292; neighbours 1 Mo at 1.76 Å, 1 Lu at 2.21 Å
O ×8 at 0.3596 0.9275 0.0926; neighbours 1 Mo at 1.76 Å, 1 Lu at 2.19 Å
Volume 335.3 Å³ per formula unit, formation energy -2.609 eV/atom